# Relaxed crystal structures (calculated, ±1.2 kcal/mol per atom)

Lu2HgIn
Space group Fm-3m (No. 225), 16 atoms in the conventional cell
Cell: a = 7.251 Å
Lu ×8; neighbours 4 In at 3.14 Å, 4 Hg at 3.14 Å, 6 Lu at 3.63 Å
In ×4; neighbours 8 Lu at 3.14 Å
Hg ×4; neighbours 8 Lu at 3.14 Å
Volume 95.3 Å³ per formula unit, formation energy -50 kcal/mol

---

NaHg2In
Space group Fm-3m (No. 225), 16 atoms in the conventional cell
Cell: a = 7.151 Å
Na ×4; neighbours 8 Hg at 3.10 Å, 6 In at 3.58 Å
In ×4; neighbours 8 Hg at 3.10 Å, 6 Na at 3.58 Å
Hg ×8; neighbours 4 In at 3.10 Å, 4 Na at 3.10 Å
Volume 91.4 Å³ per formula unit, formation energy -19 kcal/mol

---

Nd2HgIn
Space group Fm-3m (No. 225), 16 atoms in the conventional cell
Cell: a = 7.596 Å
Nd ×8; neighbours 4 Hg at 3.29 Å, 4 In at 3.29 Å, 6 Nd at 3.80 Å
In ×4; neighbours 8 Nd at 3.29 Å
Hg ×4; neighbours 8 Nd at 3.29 Å
Volume 109.6 Å³ per formula unit, formation energy -57 kcal/mol

---

Hg2InPb
Space group C2/m (No. 12), 8 atoms in the conventional cell
Cell: a = 9.802 Å, b = 4.386 Å, c = 5.233 Å, β = 116.56 °
In ×2; neighbours 6 Hg at 3.07–3.26 Å, 4 Pb at 3.41 Å
Hg ×4; neighbours 3 In at 3.07–3.26 Å, 3 Pb at 3.15–3.25 Å
Pb ×2; neighbours 6 Hg at 3.15–3.25 Å, 4 In at 3.41 Å
Volume 100.6 Å³ per formula unit, formation energy 1 kcal/mol

---

Pm2HgIn
Space group Fm-3m (No. 225), 16 atoms in the conventional cell
Cell: a = 7.555 Å
Pm ×8; neighbours 4 Hg at 3.27 Å, 4 In at 3.27 Å, 6 Pm at 3.78 Å
In ×4; neighbours 8 Pm at 3.27 Å
Hg ×4; neighbours 8 Pm at 3.27 Å
Volume 107.8 Å³ per formula unit, formation energy -57 kcal/mol

---

HgIn2S4
Space group Fd-3m (No. 227), 56 atoms in the conventional cell
Cell: a = 10.817 Å
In ×16; neighbours 6 S at 2.60 Å
Hg ×8; neighbours 4 S at 2.53 Å
S ×32; neighbours 1 Hg at 2.53 Å, 3 In at 2.60 Å
Volume 158.2 Å³ per formula unit, formation energy -103 kcal/mol

---

TlHgInS3
Space group C2/c (No. 15), 48 atoms in the conventional cell
Cell: a = 13.881 Å, b = 3.901 Å, c = 21.370 Å, β = 104.13 °
Tl ×8; neighbours 6 S at 3.00–3.34 Å
In ×8; neighbours 6 S at 2.57–2.68 Å
Hg ×4; neighbours 6 S at 2.37–3.19 Å
Hg ×4; neighbours 4 S at 2.35–3.23 Å
S ×8; neighbours 1 Hg at 2.37 Å, 2 In at 2.68 Å, 2 Tl at 3.11–3.34 Å
S ×8; neighbours 3 In at 2.61–2.63 Å, 1 Tl at 3.00 Å, 2 Hg at 3.14–3.19 Å
S ×8; neighbours 2 Hg at 2.35–3.23 Å, 1 In at 2.57 Å, 3 Tl at 3.07–3.34 Å
Volume 140.3 Å³ per formula unit, formation energy -71 kcal/mol

---

ScHg2In
Space group I4/mmm (No. 139), 8 atoms in the conventional cell
Cell: a = 4.464 Å, c = 8.454 Å
Sc ×2; neighbours 8 Hg at 3.07 Å, 4 In at 3.16 Å
In ×2; neighbours 8 Hg at 3.07 Å, 4 Sc at 3.16 Å
Hg ×4; neighbours 4 In at 3.07 Å, 4 Sc at 3.07 Å, 4 Hg at 3.16 Å
Volume 84.2 Å³ per formula unit, formation energy -31 kcal/mol

---

# Relaxed crystal structures (±5 kJ/mol per atom)

### Hg2InSn
Space group P1 (No. 1), 4 atoms in the conventional cell
Cell: a = 3.068 Å, b = 5.787 Å, c = 5.937 Å, α = 102.45 °, β = 102.24 °, γ = 97.92 °
In ×1 at 0.2548 0.1432 0.0917; neighbours 6 Hg at 3.02–3.23 Å, 2 In at 3.07 Å, 1 Sn at 3.36 Å
Sn ×1 at 0.9311 0.6179 0.6733; neighbours 4 Hg at 2.92–3.00 Å, 2 Sn at 3.07 Å, 1 In at 3.36 Å
Hg ×1 at 0.9243 0.1005 0.5650; neighbours 2 Sn at 2.92–3.00 Å, 3 In at 3.02–3.23 Å, 3 Hg at 3.07–3.13 Å
Hg ×1 at 0.8898 0.6383 0.1700; neighbours 2 Sn at 2.96–2.99 Å, 3 Hg at 3.07–3.13 Å, 3 In at 3.12–3.19 Å
Volume 98.7 Å³ per formula unit, formation energy 3 kJ/mol

### HgIn2Te4
Space group I-4m2 (No. 119), 14 atoms in the conventional cell
Cell: a = 6.001 Å, c = 11.752 Å
In ×2 at 0.5000 0.0000 0.7500; neighbours 6 Te at 2.87–3.00 Å
In ×2 at 0.0000 0.0000 0.0000; neighbours 6 Te at 2.90–3.00 Å
Hg ×2 at 0.0000 0.5000 0.7500; neighbours 6 Te at 3.00 Å
Te ×4 at 0.5000 0.0000 0.9941; neighbours 3 In at 2.87–3.00 Å, 1 Hg at 3.01 Å
Te ×4 at 0.5000 0.5000 0.7471; neighbours 3 In at 2.90–3.00 Å, 2 Hg at 3.00 Å
Volume 211.6 Å³ per formula unit, formation energy -111 kJ/mol
Same arrangement of atoms: CdIn2Se4

### HgInTe2
Space group Amm2 (No. 38), 8 atoms in the conventional cell
Cell: a = 5.898 Å, b = 5.908 Å, c = 6.650 Å
In ×2 at 0.5000 0.5000 0.9668; neighbours 5 Te at 2.92–2.98 Å
Hg ×2 at 0.0000 0.5000 0.4686; neighbours 5 Te at 2.93–2.98 Å
Te ×2 at 0.5000 0.5000 0.4058; neighbours 3 In at 2.92–2.98 Å, 2 Hg at 2.98 Å
Te ×2 at 0.0000 0.5000 0.9086; neighbours 3 Hg at 2.93–2.98 Å, 2 In at 2.97 Å
Volume 115.9 Å³ per formula unit, formation energy -91 kJ/mol